# Relaxed crystal structures (calculated, from a machine-learned potential, ±0.05 eV/atom)

### TaSbO4
Space group P2_1/m (No. 11), 12 atoms in the conventional cell
Cell: a = 4.628 Å, b = 6.083 Å, c = 6.473 Å, β = 109.45 °
Ta ×2 at 0.0000 0.0000 0.5000; neighbours 6 O at 1.94–2.04 Å
Sb ×2 at 0.3393 0.7500 0.1056; neighbours 3 O at 1.96–2.11 Å
O ×2 at 0.1449 0.2500 0.3755; neighbours 2 Ta at 1.94 Å
O ×2 at 0.2006 0.7500 0.3856; neighbours 2 Ta at 2.04 Å, 1 Sb at 2.11 Å
O ×4 at 0.3572 0.0195 0.7717; neighbours 1 Sb at 1.96 Å, 1 Ta at 1.98 Å
Volume 85.9 Å³ per formula unit, formation energy -2.296 eV/atom

---

### Nb5Mo5Si6
Space group Cm (No. 8), 32 atoms in the conventional cell
Cell: a = 13.804 Å, b = 5.010 Å, c = 9.753 Å, β = 134.78 °
Nb ×2 at 0.5764 0.0000 0.2983; neighbours 6 Si at 2.56–2.88 Å, 5 Mo at 2.82–3.25 Å, 4 Nb at 2.92–3.08 Å
Nb ×2 at 0.4229 0.5000 0.1464; neighbours 6 Si at 2.58–2.86 Å, 5 Mo at 2.80–3.26 Å, 4 Nb at 2.92–3.07 Å
Nb ×2 at 0.5769 0.5000 0.8521; neighbours 6 Si at 2.58–2.85 Å, 7 Mo at 2.76–3.27 Å, 2 Nb at 3.06 Å
Nb ×4 at 0.5001 0.2505 0.5000; neighbours 5 Nb at 2.50–3.08 Å, 4 Si at 2.63–2.66 Å, 5 Mo at 3.06–3.10 Å
Si ×4 at 0.4984 0.7521 0.9962; neighbours 2 Si at 2.48–2.53 Å, 5 Mo at 2.59–2.62 Å, 3 Nb at 2.62–2.64 Å
Si ×2 at 0.3326 0.5000 0.5019; neighbours 4 Nb at 2.56–2.64 Å, 6 Mo at 2.57–2.90 Å
Si ×2 at 0.6719 0.5000 0.5034; neighbours 5 Mo at 2.54–2.87 Å, 5 Nb at 2.66–2.88 Å
Si ×2 at 0.6653 0.0000 0.8343; neighbours 5 Mo at 2.57–2.88 Å, 5 Nb at 2.58–2.85 Å
Si ×2 at 0.3333 0.0000 0.1666; neighbours 4 Mo at 2.56–2.89 Å, 6 Nb at 2.58–2.86 Å
Mo ×2 at 0.7786 0.5000 0.8553; neighbours 6 Si at 2.56–2.88 Å, 6 Nb at 2.76–3.25 Å, 3 Mo at 2.90–3.26 Å
Mo ×2 at 0.2215 0.5000 0.1498; neighbours 6 Si at 2.59–2.89 Å, 6 Nb at 2.80–3.24 Å, 3 Mo at 2.87–3.26 Å
Mo ×2 at 0.2199 0.0000 0.2921; neighbours 6 Si at 2.57–2.90 Å, 3 Mo at 2.84–2.87 Å, 6 Nb at 3.10–3.26 Å
Mo ×2 at 0.7786 0.0000 0.7055; neighbours 6 Si at 2.57–2.87 Å, 5 Nb at 2.82–3.27 Å, 4 Mo at 2.90–3.24 Å
Mo ×2 at 0.4251 0.0000 0.7017; neighbours 6 Si at 2.54–2.86 Å, 5 Mo at 2.84–3.26 Å, 4 Nb at 2.91–3.06 Å
Volume 239.4 Å³ per formula unit, formation energy -0.510 eV/atom

---

### Cs2AgScBr6
Space group Fm-3m (No. 225), 40 atoms in the conventional cell
Cell: a = 10.871 Å
Cs ×8 at 0.7500 0.7500 0.7500; neighbours 12 Br at 3.84 Å
Sc ×4 at 0.5000 0.0000 0.5000; neighbours 6 Br at 2.63 Å
Ag ×4 at 0.0000 0.0000 0.5000; neighbours 6 Br at 2.81 Å
Br ×24 at 0.7417 0.0000 0.5000; neighbours 1 Sc at 2.63 Å, 1 Ag at 2.81 Å, 4 Cs at 3.84 Å
Volume 321.2 Å³ per formula unit, formation energy -1.775 eV/atom
Same arrangement of atoms: Rb2AgTbCl6, Ba2HoNbO6, Cs2AgYF6, Rb2AlAuBr6

---

### KNa4Cl5
Space group C2/m (No. 12), 20 atoms in the conventional cell
Cell: a = 13.409 Å, b = 4.026 Å, c = 9.957 Å, β = 119.47 °
K ×2 at 0.0000 0.0000 0.5000; neighbours 6 Cl at 2.98–3.01 Å
Na ×4 at 0.9027 0.5000 0.0979; neighbours 6 Cl at 2.76–2.86 Å
Na ×4 at 0.7995 0.0000 0.7079; neighbours 6 Cl at 2.76–2.94 Å
Cl ×4 at 0.2942 0.5000 0.1862; neighbours 5 Na at 2.76–2.86 Å, 1 K at 2.98 Å
Cl ×4 at 0.1093 0.5000 0.3879; neighbours 4 Na at 2.76–2.94 Å, 2 K at 3.01 Å
Cl ×2 at 0.0000 0.0000 0.0000; neighbours 6 Na at 2.82 Å
Volume 234.0 Å³ per formula unit, formation energy -2.147 eV/atom

---

### Na7Ca2Al2P5SO24
Space group P1 (No. 1), 123 atoms in the conventional cell
Cell: a = 8.815 Å, b = 8.836 Å, c = 21.383 Å, α = 90.76 °, β = 90.21 °, γ = 119.83 °
Na: neighbours 6 to 8 O at 2.20–3.03 Å
Ca: neighbours 6 to 8 O at 2.20–3.08 Å
Al: neighbours 5 to 6 O at 1.78–2.22 Å
P: neighbours 4 O at 1.50–1.58 Å
S: neighbours 4 O at 1.45–1.49 Å
O: neighbours 0 to 1 S at 1.45–1.49 Å, 0 to 1 Al at 1.78–2.22 Å, 0 to 2 Ca at 2.20–3.08 Å, 0 to 4 Na at 2.20–3.03 Å, 0 to 1 P at 1.50–1.58 Å
Volume 481.5 Å³ per formula unit, formation energy -2.734 eV/atom

---

### CoH4PClO3
Space group Pbca (No. 61), 80 atoms in the conventional cell
Cell: a = 7.394 Å, b = 12.974 Å, c = 9.399 Å
Co ×8 at 0.1152 0.5000 0.3538; neighbours 4 O at 2.05–2.12 Å, 2 Cl at 2.49 Å
P ×8 at 0.2267 0.8462 0.1123; neighbours 2 H at 1.39 Å, 2 O at 1.52 Å
H ×8 at 0.2979 0.7771 0.0139; neighbours 1 P at 1.39 Å
H ×8 at 0.1373 0.7873 0.2142; neighbours 1 P at 1.39 Å
H ×8 at 0.5747 0.9106 0.0770; neighbours 1 O at 0.98 Å
H ×8 at 0.7051 0.9074 0.9430; neighbours 1 O at 0.97 Å
Cl ×8 at 0.8749 0.6034 0.2355; neighbours 2 Co at 2.49 Å
O ×8 at 0.0849 0.9127 0.0379; neighbours 1 P at 1.53 Å, 2 Co at 2.08–2.12 Å
O ×8 at 0.7005 0.9041 0.0458; neighbours 2 H at 0.97 Å, 1 Co at 2.07 Å
O ×8 at 0.3821 0.9051 0.1794; neighbours 1 P at 1.52 Å, 1 Co at 2.05 Å
Volume 112.7 Å³ per formula unit, formation energy -1.189 eV/atom